Crystal structure (calculated, ±0.7 kcal/mol per atom)

CrC5SO7
Space group Pna2_1 (No. 33), 112 atoms in the conventional cell
Cell: a = 12.230 Å, b = 6.499 Å, c = 21.379 Å
Cr ×4 at 0.7393 0.5081 0.9421; neighbours 5 C at 1.91–1.93 Å, 1 S at 2.18 Å
Cr ×4 at 0.9925 0.4975 0.6861; neighbours 5 C at 1.91–1.93 Å, 1 S at 2.18 Å
C ×4 at 0.5445 0.8490 0.6161; neighbours 1 O at 1.14 Å, 1 Cr at 1.91 Å
C ×4 at 0.4008 0.3653 0.4527; neighbours 1 O at 1.14 Å, 1 Cr at 1.91 Å
C ×4 at 0.1200 0.6239 0.4347; neighbours 1 O at 1.14 Å, 1 Cr at 1.93 Å
C ×4 at 0.4475 0.2238 0.6329; neighbours 1 O at 1.14 Å, 1 Cr at 1.91 Å
C ×4 at 0.7098 0.1597 0.5127; neighbours 1 O at 1.14 Å, 1 Cr at 1.91 Å
C ×4 at 0.3671 0.8654 0.1936; neighbours 1 O at 1.14 Å, 1 Cr at 1.93 Å
C ×4 at 0.4372 0.1567 0.7564; neighbours 1 O at 1.14 Å, 1 Cr at 1.93 Å
C ×4 at 0.3057 0.7146 0.4948; neighbours 1 O at 1.14 Å, 1 Cr at 1.91 Å
C ×4 at 0.6853 0.3559 0.8711; neighbours 1 O at 1.14 Å, 1 Cr at 1.93 Å
C ×4 at 0.6469 0.1279 0.1755; neighbours 1 O at 1.14 Å, 1 Cr at 1.92 Å
S ×4 at 0.2904 0.7430 0.8802; neighbours 2 O at 1.44 Å, 1 Cr at 2.18 Å
S ×4 at 0.9565 0.2581 0.2495; neighbours 2 O at 1.44 Å, 1 Cr at 2.18 Å
O ×4 at 0.6744 0.2230 0.3168; neighbours 1 S at 1.44 Å
O ×4 at 0.6511 0.2670 0.8298; neighbours 1 C at 1.14 Å
O ×4 at 0.7287 0.2091 0.1689; neighbours 1 C at 1.14 Å
O ×4 at 0.6674 0.1513 0.0255; neighbours 1 C at 1.14 Å
O ×4 at 0.5768 0.7960 0.8131; neighbours 1 S at 1.44 Å
O ×4 at 0.5755 0.7577 0.5741; neighbours 1 C at 1.14 Å
O ×4 at 0.6796 0.2505 0.5550; neighbours 1 C at 1.14 Å
O ×4 at 0.5791 0.6417 0.1023; neighbours 1 C at 1.14 Å
O ×4 at 0.7169 0.2089 0.6964; neighbours 1 C at 1.14 Å
O ×4 at 0.9021 0.2532 0.7972; neighbours 1 C at 1.14 Å
O ×4 at 0.2920 0.5334 0.9016; neighbours 1 S at 1.44 Å
O ×4 at 0.5361 0.8013 0.4318; neighbours 1 C at 1.14 Å
O ×4 at 0.9835 0.2125 0.4595; neighbours 1 C at 1.14 Å
O ×4 at 0.4536 0.4530 0.2293; neighbours 1 S at 1.44 Å
Volume 212.4 Å³ per formula unit, formation energy -285 kcal/mol